## Relaxed crystal structure (calculated, ±0.03 eV per atom)

### LiFeO2
Space group Pbca (No. 61), 64 atoms in the conventional cell
Cell: a = 5.168 Å, b = 10.568 Å, c = 13.147 Å
Li ×8 at 0.6901 0.7849 0.3065
Li ×8 at 0.8219 0.4585 0.4387
Fe ×8 at 0.6895 0.7926 0.0614
Fe ×8 at 0.6507 0.0407 0.1846
O ×8 at 0.6717 0.2822 0.4452
O ×8 at 0.6895 0.4838 0.3032
O ×8 at 0.7072 0.4619 0.0695
O ×8 at 0.8273 0.7176 0.1792
Volume 44.9 Å³ per formula unit, formation energy -7.63 eV per formula unit